# Crystal structures (computed, ±1.2 kcal/mol per atom)

Li2CeIn
Space group Fm-3m (No. 225), 16 atoms in the conventional cell
Cell: a = 6.983 Å
Li ×8 at 0.7500 0.2500 0.7500
Ce ×4 at 0.0000 0.0000 0.5000
In ×4 at 0.0000 0.0000 0.0000
Volume 85.1 Å³ per formula unit, formation energy -33 kcal/mol

CeMnIn
Space group P-6m2 (No. 187), 3 atoms in the conventional cell
Cell: a = 4.885 Å, c = 3.650 Å
Ce ×1 at 0.0000 0.0000 0.0000
Mn ×1 at 0.3333 0.6667 0.5000
In ×1 at 0.6667 0.3333 0.5000
Volume 75.4 Å³ per formula unit, formation energy -22 kcal/mol

CeNi3In6
Space group Pmmn (No. 59), 20 atoms in the conventional cell, origin choice 2
Cell: a = 4.327 Å, b = 7.523 Å, c = 11.919 Å
Ce ×2 at 0.2500 0.2500 0.1769
In ×2 at 0.7500 0.2500 0.7512
In ×2 at 0.2500 0.2500 0.4891
In ×4 at 0.2500 0.4479 0.9159
In ×4 at 0.2500 0.5459 0.6624
Ni ×2 at 0.2500 0.7500 0.0326
Ni ×4 at 0.2500 0.5744 0.4340
Volume 194.0 Å³ per formula unit, formation energy -94 kcal/mol